Crystal structures (computed, from a machine-learned potential, ±1.2 kcal/mol per atom)

### SiGeO3
Space group Pbcm (No. 57), 40 atoms in the conventional cell
Cell: a = 4.607 Å, b = 5.313 Å, c = 19.707 Å
Si ×4; neighbours 4 O at 1.62 Å
Si ×4; neighbours 4 O at 1.62–1.64 Å
Ge ×8; neighbours 3 O at 1.90–2.21 Å
O ×4; neighbours 2 Si at 1.63 Å
O ×8; neighbours 1 Si at 1.62 Å, 2 Ge at 1.92–2.21 Å
O ×8; neighbours 1 Si at 1.62 Å, 1 Ge at 1.90 Å
O ×4; neighbours 2 Si at 1.62 Å
Volume 60.3 Å³ per formula unit, formation energy -272 kcal/mol

### SnHNBr3
Space group P1 (No. 1), 12 atoms in the conventional cell
Cell: a = 4.053 Å, b = 9.104 Å, c = 9.431 Å, α = 100.89 °, β = 90.99 °, γ = 102.76 °
Sn ×1; neighbours 4 Br at 2.52–3.53 Å
Sn ×1; neighbours 5 Br at 2.52–3.59 Å
H ×1; neighbours 1 Br at 1.43 Å
H ×1; neighbours 1 Br at 1.43 Å
Br ×1; neighbours 1 H at 1.43 Å, 2 Sn at 3.57–3.59 Å
Br ×1; neighbours 1 H at 1.43 Å, 1 Sn at 3.53 Å
Br ×1; neighbours 2 Sn at 2.78 Å
Br ×1; neighbours 2 Sn at 2.77 Å
Br ×1; neighbours 1 Sn at 2.52 Å
Br ×1; neighbours 1 Sn at 2.52 Å
N ×1; neighbours 1 N at 1.10 Å
N ×1; neighbours 1 N at 1.10 Å
Volume 166.3 Å³ per formula unit, formation energy -61 kcal/mol

### KTbTi4O12
Space group P1 (No. 1), 18 atoms in the conventional cell
Cell: a = 5.438 Å, b = 5.523 Å, c = 7.451 Å, α = 92.95 °, β = 92.38 °, γ = 91.55 °
K ×1; neighbours 12 O at 2.55–3.49 Å
Tb ×1; neighbours 10 O at 2.18–3.25 Å
Ti ×1; neighbours 6 O at 1.82–2.19 Å
Ti ×1; neighbours 6 O at 1.80–2.24 Å
Ti ×1; neighbours 6 O at 1.83–2.15 Å
Ti ×1; neighbours 6 O at 1.81–2.13 Å
O ×1; neighbours 2 Ti at 1.81–2.19 Å, 1 Tb at 2.26 Å, 1 K at 2.85 Å
O ×1; neighbours 2 Ti at 1.82–2.13 Å, 1 Tb at 2.30 Å, 1 K at 2.87 Å
O ×1; neighbours 2 Ti at 1.80–1.83 Å, 1 K at 2.55 Å
O ×1; neighbours 2 Ti at 2.15–2.24 Å, 1 Tb at 2.40 Å, 1 K at 2.81 Å
O ×1; neighbours 2 Ti at 1.87 Å, 1 Tb at 2.43 Å, 1 K at 3.02 Å
O ×1; neighbours 2 Ti at 2.02–2.04 Å, 1 Tb at 2.38 Å, 1 K at 2.64 Å
O ×1; neighbours 2 Ti at 2.07 Å, 1 Tb at 2.51 Å, 1 K at 3.01 Å
O ×1; neighbours 2 Ti at 1.92 Å, 1 Tb at 2.38 Å, 1 K at 3.49 Å
O ×1; neighbours 2 Ti at 1.84–1.88 Å, 2 K at 2.59–2.86 Å
O ×1; neighbours 2 Ti at 1.97–1.99 Å, 1 Tb at 2.18 Å
O ×1; neighbours 2 Ti at 1.84–1.87 Å, 2 K at 2.71–2.82 Å
O ×1; neighbours 2 Ti at 1.92–2.07 Å, 2 Tb at 2.23–3.25 Å
Volume 223.2 Å³ per formula unit, formation energy -1089 kcal/mol

### Na2S
Space group P6_3/mmc (No. 194), 6 atoms in the conventional cell
Cell: a = 4.606 Å, c = 6.503 Å
Na ×2; neighbours 5 S at 2.66–3.25 Å
Na ×2; neighbours 6 S at 3.12 Å
S ×2; neighbours 11 Na at 2.66–3.25 Å
Volume 59.7 Å³ per formula unit, formation energy -82 kcal/mol
Same arrangement of atoms: SrH2, BaH2, Rb2S, YbH2

### Li3V4O8
Space group R-3m (No. 166), 45 atoms in the conventional cell
Cell: a = 5.757 Å, c = 14.831 Å
Li ×6; neighbours 4 O at 1.80–2.00 Å
Li ×3; neighbours 6 O at 2.10 Å
V ×9; neighbours 6 O at 1.94–2.00 Å
V ×3; neighbours 6 O at 2.04 Å
O ×18; neighbours 2 Li at 2.00–2.10 Å, 3 V at 2.00–2.04 Å
O ×6; neighbours 1 Li at 1.80 Å, 3 V at 1.94 Å
Volume 141.9 Å³ per formula unit, formation energy -861 kcal/mol

### CuH8CP2N2O5
Space group C2/c (No. 15), 76 atoms in the conventional cell
Cell: a = 12.130 Å, b = 7.382 Å, c = 8.172 Å, β = 99.53 °
Cu ×4; neighbours 6 O at 1.97–2.37 Å
P ×8; neighbours 2 H at 1.39 Å, 2 O at 1.51 Å
H ×8; neighbours 1 N at 1.02 Å
H ×8; neighbours 1 N at 1.01 Å
H ×8; neighbours 1 P at 1.39 Å
H ×8; neighbours 1 P at 1.40 Å
C ×4; neighbours 1 O at 1.26 Å, 2 N at 1.35 Å
N ×8; neighbours 2 H at 1.01 Å, 1 C at 1.35 Å
O ×8; neighbours 1 P at 1.52 Å, 1 Cu at 1.97 Å
O ×8; neighbours 1 P at 1.51 Å, 1 Cu at 1.98 Å
O ×4; neighbours 1 C at 1.26 Å, 2 Cu at 2.37 Å
Volume 180.4 Å³ per formula unit, formation energy -378 kcal/mol